Relaxed crystal structures (calculated, from a machine-learned potential, ±0.05 eV/atom)

### RhPd
Space group R-3m (No. 166), 6 atoms in the conventional cell
Cell: a = 2.712 Å, c = 13.246 Å
Pd ×3 at 0.0000 0.0000 0.0000
Rh ×3 at 0.6667 0.3333 0.8333
Volume 28.1 Å³ per formula unit, formation energy 0.076 eV/atom
Same arrangement of atoms: FeAg, SrCa, CrAu, IrPt

### Sc2RhPd
Space group Fm-3m (No. 225), 16 atoms in the conventional cell
Cell: a = 6.475 Å
Sc ×8 at 0.2500 0.2500 0.7500
Pd ×4 at 0.0000 0.0000 0.0000
Rh ×4 at 0.5000 0.5000 0.5000
Volume 67.9 Å³ per formula unit, formation energy -0.966 eV/atom
Same arrangement of atoms: FeRu2Si, Sc2RhPt, TiTaMn2, LiNi2Si

### Sc2RhPd
Space group P4/mmm (No. 123), 4 atoms in the conventional cell
Cell: a = 4.606 Å, c = 3.197 Å
Sc ×2 at 0.5000 0.0000 0.5000
Pd ×1 at 0.5000 0.5000 0.0000
Rh ×1 at 0.0000 0.0000 0.0000
Volume 67.8 Å³ per formula unit, formation energy -0.969 eV/atom
Same arrangement of atoms: Hf2FeRu, Mg2IrCd, TiMoW2, VRu2Sn